# Crystal structures (calculated, machine-learned potential, ±0.05 eV/atom)

### Li2MgCo13O28
Space group P-1 (No. 2), 44 atoms in the conventional cell
Cell: a = 7.442 Å, b = 7.964 Å, c = 8.426 Å, α = 102.82 °, β = 105.22 °, γ = 106.18 °
Li ×2 at 0.5739 0.2046 0.2972; neighbours 6 O at 2.01–2.25 Å
Mg ×1 at 0.5000 0.5000 0.5000; neighbours 6 O at 1.99–2.05 Å
Co ×2 at 0.9264 0.7854 0.2120; neighbours 6 O at 1.86–1.88 Å
Co ×2 at 0.6422 0.9277 0.0699; neighbours 6 O at 1.86–1.88 Å
Co ×2 at 0.8615 0.5787 0.4339; neighbours 6 O at 1.82–1.90 Å
Co ×2 at 0.7922 0.3675 0.6530; neighbours 6 O at 1.82–1.89 Å
Co ×2 at 0.5701 0.7128 0.2836; neighbours 6 O at 1.85–1.90 Å
Co ×2 at 0.2770 0.8434 0.1305; neighbours 6 O at 1.84–1.90 Å
Co ×1 at 0.0000 0.0000 0.0000; neighbours 6 O at 1.86–1.89 Å
O ×2 at 0.9157 0.0109 0.1906; neighbours 3 Co at 1.86 Å
O ×2 at 0.9349 0.5609 0.2344; neighbours 3 Co at 1.86–1.89 Å
O ×2 at 0.8607 0.3451 0.4506; neighbours 3 Co at 1.89 Å, 1 Li at 2.01 Å
O ×2 at 0.6527 0.7036 0.0927; neighbours 3 Co at 1.86 Å
O ×2 at 0.8477 0.8029 0.4065; neighbours 3 Co at 1.87–1.89 Å
O ×2 at 0.6316 0.1577 0.0599; neighbours 3 Co at 1.87–1.90 Å, 1 Li at 2.13 Å
O ×2 at 0.8010 0.5916 0.6314; neighbours 2 Co at 1.82 Å, 1 Mg at 2.05 Å
O ×2 at 0.9956 0.2291 0.9838; neighbours 3 Co at 1.86–1.88 Å
O ×2 at 0.7993 0.1380 0.6757; neighbours 3 Co at 1.85–1.89 Å
O ×2 at 0.5530 0.9377 0.2579; neighbours 3 Co at 1.87–1.89 Å, 1 Li at 2.03 Å
O ×2 at 0.5976 0.4931 0.3006; neighbours 2 Co at 1.83–1.85 Å, 1 Mg at 1.99 Å, 1 Li at 2.25 Å
O ×2 at 0.2764 0.0787 0.1225; neighbours 3 Co at 1.87–1.89 Å, 1 Li at 2.11 Å
O ×2 at 0.5228 0.2648 0.5306; neighbours 2 Co at 1.84–1.86 Å, 1 Mg at 1.99 Å, 1 Li at 2.08 Å
O ×2 at 0.7075 0.3770 0.8448; neighbours 3 Co at 1.84–1.90 Å
Volume 438.8 Å³ per formula unit, formation energy -1.098 eV/atom

### TlBa2Co2YO7
Space group Ima2 (No. 46), 52 atoms in the conventional cell
Cell: a = 24.252 Å, b = 5.567 Å, c = 5.557 Å
Ba ×8 at 0.8550 0.5024 0.2458; neighbours 9 O at 2.60–2.92 Å
Y ×4 at 0.0000 0.5000 0.2458; neighbours 8 O at 2.41–2.43 Å
Tl ×4 at 0.7500 0.4583 0.7138; neighbours 4 O at 2.11–2.24 Å
Co ×8 at 0.9298 0.4999 0.7459; neighbours 5 O at 1.98–2.29 Å
O ×4 at 0.2500 0.9325 0.8109; neighbours 2 Tl at 2.24 Å, 2 Ba at 2.60 Å
O ×8 at 0.8357 0.5148 0.7565; neighbours 1 Tl at 2.11 Å, 1 Co at 2.29 Å, 4 Ba at 2.73–2.92 Å
O ×8 at 0.9423 0.7486 0.4949; neighbours 2 Co at 1.99 Å, 2 Y at 2.41 Å, 2 Ba at 2.88 Å
O ×8 at 0.9412 0.2503 0.9966; neighbours 2 Co at 1.98 Å, 2 Y at 2.43 Å, 2 Ba at 2.87 Å
Volume 187.6 Å³ per formula unit, formation energy -2.223 eV/atom

### Hg3SbAsS3
Space group P2_1/c (No. 14), 32 atoms in the conventional cell
Cell: a = 11.543 Å, b = 4.364 Å, c = 19.168 Å, β = 125.16 °
Hg ×4 at 0.0556 0.7277 0.4249; neighbours 3 S at 2.43–3.22 Å, 1 As at 2.51 Å
Hg ×4 at 0.3017 0.8647 0.1815; neighbours 4 S at 2.43–3.24 Å, 1 As at 2.50 Å
Hg ×4 at 0.7959 0.7776 0.6877; neighbours 1 S at 2.40 Å, 1 As at 2.48 Å
Sb ×4 at 0.5931 0.6879 0.9501; neighbours 3 S at 2.46–2.52 Å
As ×4 at 0.9036 0.3510 0.3073; neighbours 3 Hg at 2.48–2.51 Å
S ×4 at 0.8186 0.6107 0.9638; neighbours 4 Hg at 2.43–3.24 Å, 1 Sb at 2.48 Å
S ×4 at 0.6888 0.4291 0.5693; neighbours 2 Hg at 2.40–2.97 Å, 1 Sb at 2.52 Å
S ×4 at 0.4962 0.5529 0.6681; neighbours 2 Hg at 2.43–3.05 Å, 1 Sb at 2.46 Å
Volume 197.3 Å³ per formula unit, formation energy -0.205 eV/atom

### Tm2IrAg
Space group Fm-3m (No. 225), 16 atoms in the conventional cell
Cell: a = 6.869 Å
Tm ×8 at 0.2500 0.7500 0.7500; neighbours 4 Ag at 2.97 Å, 4 Ir at 2.97 Å, 6 Tm at 3.43 Å
Ag ×4 at 0.0000 0.5000 0.0000; neighbours 8 Tm at 2.97 Å, 6 Ir at 3.43 Å
Ir ×4 at 0.0000 0.0000 0.0000; neighbours 8 Tm at 2.97 Å, 6 Ag at 3.43 Å
Volume 81.0 Å³ per formula unit, formation energy -0.630 eV/atom

### Li8Ni7MnO16
Space group P-1 (No. 2), 32 atoms in the conventional cell
Cell: a = 6.383 Å, b = 6.538 Å, c = 7.483 Å, α = 64.46 °, β = 75.70 °, γ = 72.87 °
Li ×2 at 0.9346 0.5592 0.8129; neighbours 6 O at 2.00–2.17 Å
Li ×2 at 0.5563 0.9415 0.6868; neighbours 6 O at 1.99–2.13 Å
Li ×2 at 0.1887 0.3118 0.5705; neighbours 6 O at 1.98–2.21 Å
Li ×2 at 0.6932 0.8059 0.0628; neighbours 6 O at 1.99–2.29 Å
Mn ×1 at 0.0000 0.0000 0.5000; neighbours 6 O at 1.89–1.92 Å
Ni ×2 at 0.7492 0.2505 0.7501; neighbours 6 O at 2.02–2.06 Å
Ni ×2 at 0.6231 0.3780 0.3725; neighbours 6 O at 1.87–2.13 Å
Ni ×2 at 0.8762 0.1235 0.1262; neighbours 6 O at 1.87–2.11 Å
Ni ×1 at 0.5000 0.5000 0.0000; neighbours 6 O at 1.88–1.90 Å
O ×2 at 0.8630 0.9123 0.7711; neighbours 1 Mn at 1.90 Å, 2 Ni at 1.91–2.06 Å, 3 Li at 2.09–2.13 Å
O ×2 at 0.4786 0.2885 0.6359; neighbours 3 Ni at 1.87–2.06 Å, 3 Li at 1.98–2.15 Å
O ×2 at 0.9005 0.3219 0.4626; neighbours 1 Mn at 1.92 Å, 2 Ni at 1.93–2.04 Å, 3 Li at 2.00–2.21 Å
O ×2 at 0.6341 0.5862 0.7313; neighbours 3 Ni at 1.88–2.05 Å, 3 Li at 2.09–2.17 Å
O ×2 at 0.2555 0.9723 0.6016; neighbours 1 Mn at 1.89 Å, 2 Ni at 1.90–2.13 Å, 3 Li at 2.05–2.12 Å
O ×2 at 0.7538 0.4696 0.1014; neighbours 3 Ni at 1.88–2.11 Å, 3 Li at 2.02–2.17 Å
O ×2 at 0.5998 0.1831 0.0355; neighbours 3 Ni at 1.90–2.02 Å, 3 Li at 1.99–2.29 Å
O ×2 at 0.9785 0.7886 0.1361; neighbours 3 Ni at 1.87–2.07 Å, 3 Li at 1.99–2.10 Å
Volume 266.7 Å³ per formula unit, formation energy -1.653 eV/atom

### Tb6Fe23
Space group Fm-3m (No. 225), 116 atoms in the conventional cell
Cell: a = 12.016 Å
Tb ×24 at 0.0000 0.5000 0.2920; neighbours 13 Fe at 2.91–3.51 Å, 4 Tb at 3.53 Å
Fe ×4 at 0.0000 0.5000 0.0000; neighbours 8 Fe at 2.54 Å, 6 Tb at 3.51 Å
Fe ×24 at 0.7500 0.7500 0.0000; neighbours 8 Fe at 2.46–2.62 Å, 4 Tb at 3.05 Å
Fe ×32 at 0.8782 0.3782 0.1218; neighbours 10 Fe at 2.54–2.93 Å, 3 Tb at 2.91 Å
Fe ×32 at 0.1758 0.1758 0.8242; neighbours 9 Fe at 2.46–2.60 Å, 3 Tb at 3.01 Å
Volume 433.7 Å³ per formula unit, formation energy -0.027 eV/atom

* * *

# Polymorphs of MgCo2O4 (±5 kJ/mol)

1) Imma, 67.4 Å³ per formula unit, energy above the lowest 78.8 kJ/mol; a = 5.754 Å, b = 5.775 Å, c = 8.112 Å
   Mg: 6 O at 2.01–2.04 Å
   Co: 4 to 6 O at 1.83–1.94 Å
   O: 2 to 3 Co at 1.83–1.94 Å, 1 to 2 Mg at 2.01–2.04 Å
2) Fd-3m, 65.6 Å³ per formula unit, energy above the lowest 0.0 kJ/mol; a = 8.065 Å
   Mg: 4 O at 1.94 Å
   Co: 6 O at 1.91 Å
   O: 3 Co at 1.91 Å, 1 Mg at 1.94 Å
3) R3m, 78.2 Å³ per formula unit, energy above the lowest 180.2 kJ/mol; a = 3.114 Å, c = 27.952 Å
   Mg: 6 O at 2.09 Å
   Co: 4 O at 1.78–1.89 Å
   O: 1 to 3 Co at 1.78–1.89 Å, 0 to 3 Mg at 2.09 Å
4) Pnma, 59.0 Å³ per formula unit, energy above the lowest 47.7 kJ/mol; a = 8.545 Å, b = 2.788 Å, c = 9.899 Å
   Mg: 8 O at 2.14–2.54 Å
   Co: 6 O at 1.85–1.97 Å
   O: 3 Co at 1.85–1.97 Å, 2 Mg at 2.14–2.54 Å
5) Cm, 67.2 Å³ per formula unit, energy above the lowest 67.3 kJ/mol; a = 9.972 Å, b = 5.746 Å, c = 14.065 Å, β = 90.3 °
   Mg: 4 to 6 O at 1.92–2.05 Å
   Co: 4 to 6 O at 1.83–1.97 Å
   O: 2 to 4 Co at 1.83–1.97 Å, 0 to 2 Mg at 1.92–2.05 Å
6) Cmcm, 59.3 Å³ per formula unit, energy above the lowest 93.3 kJ/mol; a = 2.791 Å, b = 9.132 Å, c = 9.314 Å
   Mg: 8 O at 1.97–2.53 Å
   Co: 6 O at 1.88–1.98 Å
   O: 2 to 4 Co at 1.88–1.98 Å, 2 Mg at 1.97–2.53 Å

* * *

# Polymorphs of LiMg6Co

a) Cmmm, 160.2 Å³ per formula unit, energy above the lowest 0.0 kJ/mol; a = 13.846 Å, b = 13.894 Å, c = 3.331 Å
   Li (0.500, 0.751, 0.000): 8 Mg at 3.22 Å
   Mg (0.000, 0.000, 0.000): 10 Mg at 2.97–3.33 Å, 2 Co at 3.46 Å
   Mg (0.250, 0.250, 0.000): 10 Mg at 2.98–3.33 Å, 2 Co at 3.47 Å
   Mg (0.360, 0.610, 0.500): 2 Co at 2.72 Å, 8 Mg at 2.97–3.33 Å, 2 Li at 3.22 Å
   Mg (0.641, 0.891, 0.500): 2 Co at 2.71 Å, 8 Mg at 2.97–3.33 Å, 2 Li at 3.22 Å
   Mg (0.500, 0.000, 0.000): 10 Mg at 2.97–3.33 Å, 2 Co at 3.47 Å
   Co (0.250, 0.000, 0.000): 12 Mg at 2.71–3.47 Å, 2 Co at 3.33 Å

b) Amm2, 155.1 Å³ per formula unit, energy above the lowest 12.5 kJ/mol; a = 4.685 Å, b = 6.938 Å, c = 9.542 Å
   Li (0.000, 0.000, 0.608): 10 Mg at 2.85–3.24 Å
   Mg (0.500, 0.231, 0.633): 2 Li at 2.85 Å, 2 Co at 2.95 Å, 9 Mg at 2.95–3.47 Å
   Mg (0.500, 0.000, 0.373): 10 Mg at 2.95–3.33 Å, 2 Li at 3.24 Å, 2 Co at 3.47 Å
   Mg (0.000, 0.284, 0.367): 2 Co at 2.79 Å, 9 Mg at 2.89–3.47 Å, 2 Li at 2.89–3.03 Å
   Mg (0.000, 0.000, 0.125): 10 Mg at 2.89–3.33 Å, 2 Co at 3.22 Å
   Co (0.500, 0.000, 0.894): 12 Mg at 2.79–3.47 Å

* * *

# MgCo3LO8, L = Ti, Mn, Fe and Ni, space group R-3m (No. 166) (±0.7 kcal/mol per atom)

| compound | a (Å) | c (Å) | volume per formula unit (Å³) | formation energy from the elements (kcal/mol) |
| --- | --- | --- | --- | --- |
| MgCo3TiO8 | 5.622 | 14.472 | 132.1 | -579 |
| MgCo3MnO8 | 5.578 | 14.401 | 129.3 | -481 |
| MgCo3FeO8 | 5.664 | 14.481 | 134.1 | -444 |
| MgCo3NiO8 | 5.578 | 14.441 | 129.7 | -405 |

* * *

# MgCo2MO6, M = Cr, Mn, Fe and Ni, space group Cm (No. 8)

- MgCo2CrO6: a 12.353 Å, b 2.840 Å, c 5.659 Å, β 104.0 °, volume per formula unit 96.3 Å³, formation energy from the elements -411 kcal/mol
- MgCo2MnO6: a 12.327 Å, b 2.838 Å, c 5.675 Å, β 104.5 °, volume per formula unit 96.1 Å³, formation energy from the elements -405 kcal/mol
- MgCo2FeO6: a 12.415 Å, b 2.846 Å, c 5.628 Å, β 103.0 °, volume per formula unit 96.9 Å³, formation energy from the elements -363 kcal/mol
- MgCo2NiO6: a 12.232 Å, b 2.830 Å, c 5.691 Å, β 104.7 °, volume per formula unit 95.3 Å³, formation energy from the elements -335 kcal/mol

* * *

# Mg6CoRO8, R = Ti, V, Cr, Mn, Fe, Ni and Zn, space group P4/mmm (No. 123) (±0.03 eV per atom)

| compound | a (Å) | c (Å) | R–O distance (Å) | energy of formation (eV per formula unit) |
| --- | --- | --- | --- | --- |
| Mg6CoTiO8 | 4.185 | 8.523 | 2.09 | -44.72 |
| Mg6CoVO8 | 4.204 | 8.437 | 2.10 | -44.10 |
| Mg6CoCrO8 | 4.222 | 8.372 | 2.08 | -43.14 |
| Mg6CoMnO8 | 4.226 | 8.464 | 2.11 | -43.86 |
| Mg6CoFeO8 | 4.204 | 8.438 | 2.10 | -42.68 |
| Mg6CoNiO8 | 4.189 | 8.380 | 2.09 | -42.51 |
| Mg6CoZnO8 | 4.204 | 8.405 | 2.10 | -43.43 |

* * *

# Polymorphs of MgCo3O7 (±1.7 kcal/mol)

A) P2_1/c, 113.4 Å³ per formula unit, energy above the lowest 0.0 kcal/mol
   Mg: 6 O at 1.99–2.27 Å
   Co: 4 to 6 O at 1.70–2.02 Å
   O: 1 to 3 Co at 1.70–2.02 Å, 0 to 2 Mg at 1.99–2.27 Å

B) Pmmn, 131.5 Å³ per formula unit, energy above the lowest 7.0 kcal/mol
   Mg: 6 O at 2.01–2.14 Å
   Co: 5 O at 1.62–1.99 Å
   O: 1 to 3 Co at 1.62–1.99 Å, 0 to 1 Mg at 2.01–2.14 Å

* * *

# Polymorphs of MgCo5O8 (±7 meV/atom)

A) F-43m, 130.7 Å³ per formula unit, relative energy 0 meV/atom; a = 8.055 Å
   Mg (0.250, 0.750, 0.750): 4 O at 1.94 Å
   Co (0.875, 0.125, 0.125): 6 O at 1.91 Å
   Co (0.000, 0.500, 0.000): 4 O at 1.94 Å
   O (0.139, 0.361, 0.861): 4 Co at 1.91–1.94 Å
   O (0.389, 0.889, 0.611): 3 Co at 1.91 Å, 1 Mg at 1.94 Å
B) P-1, 162.4 Å³ per formula unit, relative energy 236 meV/atom; a = 5.483 Å, b = 5.937 Å, c = 5.937 Å, α = 66.1 °, β = 86.7 °, γ = 67.7 °
   Mg (0.000, 0.500, 0.000): 6 O at 2.05–2.10 Å
   Co (0.272, 0.422, 0.560): 5 O at 1.78–2.15 Å
   Co (0.272, 0.924, 0.058): 5 O at 1.78–2.15 Å
   Co (0.000, 0.000, 0.500): 6 O at 2.04–2.09 Å
   O (0.672, 0.249, 0.584): 4 Co at 1.93–2.04 Å
   O (0.332, 0.251, 0.916): 3 Co at 1.92–2.01 Å, 1 Mg at 2.05 Å
   O (0.891, 0.169, 0.118): 3 Co at 1.78–2.15 Å, 1 Mg at 2.10 Å
   O (0.109, 0.328, 0.385): 3 Co at 1.78–2.15 Å, 1 Mg at 2.10 Å